Relaxed crystal structures (calculated, ±1.2 kcal/mol per atom)

### K2Na2MgLa2Nb2O10
Space group P1 (No. 1), 19 atoms in the conventional cell
Cell: a = 5.804 Å, b = 5.963 Å, c = 8.303 Å, α = 84.78 °, β = 89.52 °, γ = 89.05 °
K ×1 at 0.2427 0.2308 0.0087; neighbours 9 O at 2.86–3.48 Å
K ×1 at 0.7793 0.8510 0.0648; neighbours 8 O at 2.58–3.46 Å
Na ×1 at 0.2776 0.7530 0.2286; neighbours 5 O at 2.26–2.43 Å
Na ×1 at 0.7389 0.1757 0.7268; neighbours 5 O at 2.16–2.62 Å
La ×1 at 0.7622 0.7753 0.4783; neighbours 8 O at 2.36–3.33 Å
La ×1 at 0.2749 0.2265 0.4843; neighbours 7 O at 2.42–2.59 Å
Mg ×1 at 0.6405 0.5237 0.8641; neighbours 4 O at 1.95–1.99 Å
Nb ×1 at 0.2202 0.7264 0.7449; neighbours 5 O at 1.94–2.10 Å
Nb ×1 at 0.7664 0.2918 0.2618; neighbours 5 O at 1.92–2.06 Å
O ×1 at 0.3818 0.6973 0.9555; neighbours 1 Nb at 1.98 Å, 1 Mg at 1.99 Å, 1 Na at 2.39 Å, 3 K at 2.69–3.34 Å
O ×1 at 0.7376 0.2843 0.0257; neighbours 1 Mg at 1.95 Å, 1 Nb at 1.97 Å, 4 K at 2.58–3.44 Å, 1 Na at 2.62 Å
O ×1 at 0.9316 0.5544 0.7390; neighbours 1 Mg at 1.98 Å, 1 Nb at 1.98 Å, 1 Na at 2.55 Å, 1 La at 2.62 Å, 2 K at 3.34–3.46 Å
O ×1 at 0.4827 0.9150 0.6537; neighbours 1 Nb at 2.01 Å, 1 Na at 2.29 Å, 2 La at 2.36–2.52 Å
O ×1 at 0.0001 0.4954 0.3276; neighbours 1 Nb at 1.95 Å, 1 Na at 2.34 Å, 2 La at 2.53–2.56 Å, 2 K at 3.16–3.48 Å
O ×1 at 0.0312 0.9780 0.6539; neighbours 1 Nb at 1.94 Å, 1 Na at 2.16 Å, 2 La at 2.42–2.54 Å
O ×1 at 0.4171 0.4371 0.7082; neighbours 1 Mg at 1.95 Å, 1 Nb at 2.10 Å, 1 Na at 2.41 Å, 2 La at 2.49–3.33 Å, 1 K at 2.86 Å
O ×1 at 0.5422 0.5015 0.3357; neighbours 1 Nb at 1.92 Å, 1 Na at 2.26 Å, 2 La at 2.48–2.51 Å, 1 K at 3.24 Å
O ×1 at 0.5235 0.0427 0.2956; neighbours 1 Nb at 2.06 Å, 1 Na at 2.37 Å, 2 La at 2.44–2.51 Å, 2 K at 2.73–3.02 Å
O ×1 at 0.9993 0.0400 0.2942; neighbours 1 Nb at 2.00 Å, 1 Na at 2.43 Å, 2 La at 2.51–2.59 Å, 2 K at 2.65–2.90 Å
Volume 286.1 Å³ per formula unit, formation energy -1152 kcal/mol

### RePO6
Space group C2/c (No. 15), 192 atoms in the conventional cell
Cell: a = 14.308 Å, b = 8.441 Å, c = 20.626 Å, β = 93.00 °
Re ×8 at 0.6568 0.0199 0.7795; neighbours 6 O at 1.69–2.09 Å
Re ×8 at 0.3318 0.9974 0.4608; neighbours 6 O at 1.69–2.09 Å
Re ×8 at 0.9965 0.9998 0.1314; neighbours 6 O at 1.68–2.09 Å
P ×8 at 0.2111 0.1479 0.8300; neighbours 4 O at 1.50–1.55 Å
P ×8 at 0.4695 0.1110 0.3516; neighbours 4 O at 1.51–1.56 Å
P ×8 at 0.8700 0.1054 0.4873; neighbours 4 O at 1.50–1.55 Å
O ×8 at 0.5774 0.0160 0.6059; neighbours 1 P at 1.56 Å, 1 Re at 1.95 Å
O ×8 at 0.9181 0.0211 0.5436; neighbours 1 P at 1.50 Å, 1 Re at 2.09 Å
O ×8 at 0.0975 0.9614 0.5776; neighbours 1 P at 1.55 Å, 1 Re at 1.89 Å
O ×8 at 0.7431 0.0173 0.7101; neighbours 1 P at 1.55 Å, 1 Re at 1.94 Å
O ×8 at 0.8926 0.1001 0.6695; neighbours 1 P at 1.54 Å, 1 Re at 1.91 Å
O ×8 at 0.5701 0.9527 0.8424; neighbours 1 P at 1.56 Å, 1 Re at 1.93 Å
O ×8 at 0.7644 0.0629 0.4819; neighbours 1 P at 1.55 Å, 1 Re at 1.93 Å
O ×8 at 0.6138 0.2181 0.5110; neighbours 1 P at 1.51 Å, 1 Re at 2.05 Å
O ×8 at 0.7195 0.8054 0.7967; neighbours 1 P at 1.50 Å, 1 Re at 2.04 Å
O ×8 at 0.5259 0.7368 0.6101; neighbours 1 P at 1.51 Å, 1 Re at 2.09 Å
O ×8 at 0.5818 0.8724 0.7138; neighbours 1 P at 1.51 Å, 1 Re at 2.09 Å
O ×8 at 0.0666 0.0100 0.6995; neighbours 1 Re at 1.68 Å
O ×8 at 0.2553 0.1535 0.8978; neighbours 1 P at 1.51 Å, 1 Re at 2.09 Å
O ×8 at 0.4546 0.3135 0.6350; neighbours 1 Re at 1.69 Å
O ×8 at 0.4022 0.0867 0.5179; neighbours 1 Re at 1.69 Å
O ×8 at 0.5942 0.1752 0.7489; neighbours 1 Re at 1.69 Å
O ×8 at 0.7280 0.8469 0.5720; neighbours 1 Re at 1.69 Å
O ×8 at 0.7313 0.1096 0.8338; neighbours 1 Re at 1.69 Å
Volume 103.7 Å³ per formula unit, formation energy -350 kcal/mol

### Rb2CdCr2H4O10
Space group P-1 (No. 2), 38 atoms in the conventional cell
Cell: a = 6.748 Å, b = 7.634 Å, c = 11.368 Å, α = 73.04 °, β = 75.22 °, γ = 69.64 °
Rb ×2 at 0.2042 0.2450 0.6003; neighbours 9 O at 2.83–3.25 Å
Rb ×2 at 0.7361 0.2673 0.0798; neighbours 10 O at 2.84–3.69 Å
Cr ×2 at 0.7313 0.7774 0.0836; neighbours 4 O at 1.64–1.67 Å
Cr ×2 at 0.7354 0.2293 0.4251; neighbours 4 O at 1.62–1.67 Å
Cd ×2 at 0.7531 0.9693 0.7467; neighbours 6 O at 2.24–2.32 Å
H ×2 at 0.6494 0.3085 0.8043; neighbours 1 O at 0.98 Å
H ×2 at 0.6582 0.6523 0.7117; neighbours 1 O at 0.98 Å
H ×2 at 0.3161 0.6281 0.3380; neighbours 1 O at 0.97 Å
H ×2 at 0.8416 0.5663 0.7943; neighbours 1 O at 0.98 Å
O ×2 at 0.7539 0.2801 0.7296; neighbours 2 H at 0.97 Å, 1 Cd at 2.32 Å, 1 Rb at 2.97 Å
O ×2 at 0.8598 0.3508 0.4592; neighbours 1 Cr at 1.62 Å, 2 Rb at 2.86–2.91 Å
O ×2 at 0.5677 0.6691 0.0722; neighbours 1 Cr at 1.64 Å, 2 Rb at 2.84–2.86 Å
O ×2 at 0.8897 0.1189 0.3119; neighbours 1 Cr at 1.67 Å, 1 Cd at 2.24 Å, 2 Rb at 2.86–2.90 Å
O ×2 at 0.3942 0.0789 0.8173; neighbours 1 Cr at 1.67 Å, 1 Cd at 2.28 Å, 2 Rb at 2.83–2.90 Å
O ×2 at 0.1886 0.0932 0.0544; neighbours 1 Cr at 1.66 Å, 1 Cd at 2.28 Å, 2 Rb at 2.85–3.35 Å
O ×2 at 0.9425 0.6183 0.1369; neighbours 1 Cr at 1.64 Å, 3 Rb at 2.98–3.69 Å
O ×2 at 0.7151 0.6740 0.7753; neighbours 2 H at 0.98 Å, 1 Cd at 2.28 Å, 1 Rb at 3.02 Å
O ×2 at 0.4921 0.6285 0.6204; neighbours 1 Cr at 1.65 Å, 2 Rb at 2.96–3.56 Å
O ×2 at 0.6788 0.0640 0.5504; neighbours 1 Cr at 1.67 Å, 1 Cd at 2.27 Å, 2 Rb at 2.99–3.08 Å
Volume 258.7 Å³ per formula unit, formation energy -718 kcal/mol

### BaTbEuBiO6
Space group P2 (No. 3), 40 atoms in the conventional cell
Cell: a = 8.458 Å, b = 8.498 Å, c = 8.512 Å, β = 90.25 °
Ba ×1 at 0.5000 0.9835 0.0000; neighbours 12 O at 2.76–3.61 Å
Ba ×1 at 0.0000 0.5113 0.5000; neighbours 12 O at 2.72–3.44 Å
Ba ×1 at 0.5000 0.4870 0.0000; neighbours 12 O at 2.69–3.44 Å
Ba ×1 at 0.0000 0.0032 0.0000; neighbours 12 O at 2.63–3.44 Å
Tb ×2 at 0.2477 0.7499 0.7477; neighbours 6 O at 2.24 Å
Tb ×2 at 0.2520 0.2500 0.2514; neighbours 6 O at 2.21–2.25 Å
Eu ×1 at 0.0000 0.5106 0.0000; neighbours 8 O at 2.58–3.25 Å
Eu ×1 at 0.0000 0.0267 0.5000; neighbours 10 O at 2.62–3.12 Å
Eu ×1 at 0.5000 0.4990 0.5000; neighbours 8 O at 2.50–3.10 Å
Eu ×1 at 0.5000 0.9751 0.5000; neighbours 8 O at 2.59–3.27 Å
Bi ×2 at 0.7498 0.2505 0.2523; neighbours 6 O at 2.07–2.10 Å
Bi ×2 at 0.7507 0.7496 0.7474; neighbours 6 O at 2.09–2.11 Å
O ×2 at 0.2093 0.7697 0.0091; neighbours 1 Bi at 2.11 Å, 1 Tb at 2.26 Å, 3 Ba at 2.66–3.44 Å, 1 Eu at 2.83 Å
O ×2 at 0.2818 0.2250 0.9901; neighbours 1 Bi at 2.09 Å, 1 Tb at 2.25 Å, 3 Ba at 2.76–3.04 Å
O ×2 at 0.2901 0.0090 0.7181; neighbours 1 Bi at 2.10 Å, 1 Tb at 2.25 Å, 2 Eu at 2.59–3.07 Å, 2 Ba at 2.99–3.44 Å
O ×2 at 0.7093 0.9907 0.7221; neighbours 1 Bi at 2.09 Å, 1 Tb at 2.24 Å, 2 Eu at 2.59–3.12 Å, 2 Ba at 2.96–3.41 Å
O ×2 at 0.5085 0.7213 0.7885; neighbours 1 Bi at 2.09 Å, 1 Tb at 2.25 Å, 2 Ba at 2.69–2.87 Å, 2 Eu at 3.10–3.27 Å
O ×2 at 0.4897 0.3000 0.7176; neighbours 1 Bi at 2.09 Å, 1 Tb at 2.24 Å, 1 Eu at 2.51 Å, 2 Ba at 2.88–3.61 Å
O ×2 at 0.2997 0.7160 0.4918; neighbours 1 Bi at 2.10 Å, 1 Tb at 2.24 Å, 2 Eu at 2.50–2.78 Å, 1 Ba at 3.07 Å
O ×2 at 0.2132 0.2711 0.5076; neighbours 1 Bi at 2.07 Å, 1 Tb at 2.21 Å, 1 Ba at 2.72 Å, 2 Eu at 2.75–3.10 Å
O ×2 at 0.2068 0.4912 0.7793; neighbours 1 Bi at 2.10 Å, 1 Tb at 2.24 Å, 1 Eu at 2.58 Å, 2 Ba at 2.95–3.10 Å
O ×2 at 0.7932 0.5093 0.7751; neighbours 1 Bi at 2.09 Å, 1 Tb at 2.25 Å, 1 Eu at 2.59 Å, 2 Ba at 2.93–3.15 Å
O ×2 at 0.9893 0.7909 0.6982; neighbours 1 Bi at 2.09 Å, 1 Tb at 2.25 Å, 1 Eu at 2.62 Å, 2 Ba at 2.92–3.14 Å
O ×2 at 0.0083 0.2076 0.7678; neighbours 1 Bi at 2.09 Å, 1 Tb at 2.24 Å, 2 Ba at 2.63–3.44 Å, 2 Eu at 2.75–3.25 Å
Volume 153.0 Å³ per formula unit, formation energy -618 kcal/mol

### LaRhPdGe2
Space group P4/nmm (No. 129), 10 atoms in the conventional cell, origin choice 2
Cell: a = 4.255 Å, c = 10.216 Å
La ×2 at 0.2500 0.2500 0.2528; neighbours 5 Pd at 3.24–3.86 Å, 9 Ge at 3.28–3.86 Å, 4 Rh at 3.35 Å, 4 La at 4.26 Å
Ge ×2 at 0.2500 0.7500 0.5000; neighbours 4 Pd at 2.51 Å, 4 La at 3.30 Å
Ge ×2 at 0.2500 0.2500 0.8753; neighbours 4 Rh at 2.48 Å, 1 Pd at 2.50 Å, 5 La at 3.28–3.86 Å
Pd ×2 at 0.2500 0.2500 0.6306; neighbours 5 Ge at 2.50 Å, 5 La at 3.24–3.86 Å
Rh ×2 at 0.2500 0.7500 0.0000; neighbours 4 Ge at 2.48 Å, 4 Rh at 3.01 Å, 4 La at 3.35 Å
Volume 92.5 Å³ per formula unit, formation energy -108 kcal/mol

### SrGaBO4
Space group P2_12_12 (No. 18), 56 atoms in the conventional cell
Cell: a = 8.990 Å, b = 15.372 Å, c = 5.901 Å
Sr ×4 at 0.0722 0.6210 0.4980; neighbours 7 O at 2.48–3.03 Å
Sr ×4 at 0.7136 0.0204 0.9982; neighbours 7 O at 2.46–3.01 Å
Ga ×4 at 0.9616 0.8457 0.7486; neighbours 4 O at 1.81–1.85 Å
Ga ×4 at 0.9620 0.8471 0.2499; neighbours 4 O at 1.81–1.85 Å
B ×4 at 0.0182 0.6872 0.0008; neighbours 3 O at 1.36–1.38 Å
B ×4 at 0.7062 0.5747 0.5000; neighbours 3 O at 1.36–1.38 Å
O ×4 at 0.0292 0.5989 0.0036; neighbours 1 B at 1.36 Å, 4 Sr at 2.47–3.03 Å
O ×4 at 0.1399 0.9050 0.2956; neighbours 1 B at 1.38 Å, 1 Ga at 1.85 Å, 1 Sr at 2.48 Å
O ×4 at 0.8452 0.8546 0.4991; neighbours 2 Ga at 1.81 Å, 1 Sr at 2.48 Å
O ×4 at 0.8593 0.0975 0.7034; neighbours 1 B at 1.38 Å, 1 Ga at 1.85 Å, 1 Sr at 2.48 Å
O ×4 at 0.0126 0.7318 0.2042; neighbours 1 B at 1.38 Å, 1 Ga at 1.85 Å, 1 Sr at 2.49 Å
O ×4 at 0.0094 0.7301 0.7951; neighbours 1 B at 1.38 Å, 1 Ga at 1.85 Å, 1 Sr at 2.49 Å
O ×4 at 0.8767 0.8921 0.9986; neighbours 2 Ga at 1.81 Å, 1 Sr at 2.46 Å
O ×4 at 0.8392 0.5323 0.4986; neighbours 1 B at 1.36 Å, 4 Sr at 2.49–3.01 Å
Volume 101.9 Å³ per formula unit, formation energy -457 kcal/mol

### PbH2Cl2O7
Space group C2/c (No. 15), 48 atoms in the conventional cell
Cell: a = 12.183 Å, b = 7.697 Å, c = 8.679 Å, β = 132.07 °
H ×8 at 0.0418 0.7638 0.8703; neighbours 1 O at 0.97 Å
Pb ×4 at 0.5000 0.8830 0.7500; neighbours 11 O at 2.38–3.00 Å, 2 Cl at 3.45 Å
Cl ×8 at 0.1966 0.9759 0.6908; neighbours 3 O at 1.48–1.50 Å, 1 Pb at 3.45 Å
O ×8 at 0.3839 0.6431 0.8854; neighbours 1 Cl at 1.48 Å, 1 Pb at 3.00 Å
O ×8 at 0.1966 0.9096 0.5298; neighbours 1 Cl at 1.49 Å, 2 Pb at 2.81–2.98 Å
O ×4 at 0.5000 0.1921 0.7500; neighbours 2 H at 0.97 Å, 1 Pb at 2.38 Å
O ×8 at 0.6441 0.0168 0.6282; neighbours 1 Cl at 1.50 Å, 2 Pb at 2.59–2.78 Å
Volume 151.0 Å³ per formula unit, formation energy -135 kcal/mol

### ZnMoAsO5
Space group Pnma (No. 62), 32 atoms in the conventional cell
Cell: a = 7.291 Å, b = 6.609 Å, c = 8.240 Å
Zn ×4 at 0.8696 0.7500 0.6916; neighbours 5 O at 1.95–2.20 Å
Mo ×4 at 0.0000 0.0000 0.0000; neighbours 6 O at 2.11–2.13 Å
As ×4 at 0.3771 0.2500 0.8433; neighbours 4 O at 1.64–1.70 Å
O ×4 at 0.1757 0.2500 0.9483; neighbours 1 As at 1.70 Å, 2 Mo at 2.13 Å
O ×4 at 0.5547 0.2500 0.9649; neighbours 1 As at 1.64 Å, 1 Zn at 1.95 Å
O ×8 at 0.3674 0.4567 0.7247; neighbours 1 As at 1.68 Å, 1 Zn at 2.06 Å, 1 Mo at 2.11 Å
O ×4 at 0.0985 0.7500 0.8656; neighbours 2 Zn at 2.03–2.20 Å, 2 Mo at 2.11 Å
Volume 99.3 Å³ per formula unit, formation energy -293 kcal/mol